Crystal structure (computed, machine-learned potential, ±3 kJ/mol per atom)

### KTeO4
Space group P2_1/c (No. 14), 48 atoms in the conventional cell
Cell: a = 7.305 Å, b = 6.199 Å, c = 17.224 Å, β = 93.08 °
K ×4; neighbours 12 O at 2.59–3.53 Å
K ×4; neighbours 8 O at 2.70–3.55 Å
Te ×4; neighbours 6 O at 1.83–2.04 Å
Te ×4; neighbours 3 O at 1.82–1.93 Å
O ×4; neighbours 1 Te at 1.83 Å, 3 K at 2.71–2.82 Å
O ×4; neighbours 2 Te at 1.98 Å, 2 K at 3.03–3.49 Å
O ×4; neighbours 1 Te at 1.83 Å, 3 K at 2.75–2.88 Å
O ×4; neighbours 1 Te at 1.82 Å, 2 K at 2.59 Å
O ×4; neighbours 1 O at 1.21 Å, 3 K at 3.18–3.55 Å
O ×4; neighbours 2 Te at 1.92–2.04 Å, 2 K at 2.79–3.29 Å
O ×4; neighbours 2 Te at 1.93–2.01 Å, 2 K at 2.70–3.13 Å
O ×4; neighbours 1 O at 1.21 Å, 3 K at 3.05–3.11 Å
Volume 97.4 Å³ per formula unit, formation energy −705 kJ/mol